Relaxed crystal structures (calculated, ±5 kJ/mol per atom)

### SrPbO3
Space group Pnma (No. 62), 20 atoms in the conventional cell
Cell: a = 5.951 Å, b = 8.275 Å, c = 5.827 Å
Sr ×4 at 0.0479 0.7500 0.4881; neighbours 8 O at 2.48–2.93 Å
Pb ×4 at 0.0000 0.5000 0.0000; neighbours 6 O at 2.15 Å
O ×4 at 0.4669 0.7500 0.5940; neighbours 2 Pb at 2.15 Å, 2 Sr at 2.48–2.57 Å
O ×8 at 0.7947 0.9506 0.2975; neighbours 2 Pb at 2.15 Å, 3 Sr at 2.50–2.93 Å
Volume 71.7 Å³ per formula unit, formation energy -951 kJ/mol

### RbMg14W
Space group P-6m2 (No. 187), 16 atoms in the conventional cell
Cell: a = 6.442 Å, c = 10.464 Å
Rb ×1 at 0.6667 0.3333 0.0000; neighbours 18 Mg at 3.22–4.47 Å
Mg ×3 at 0.6785 0.8393 0.0000; neighbours 10 Mg at 3.11–3.45 Å, 2 Rb at 3.22 Å
Mg ×3 at 0.6565 0.8282 0.5000; neighbours 10 Mg at 2.99–3.32 Å, 2 W at 3.22 Å
Mg ×6 at 0.8306 0.1694 0.2792; neighbours 1 W at 2.95 Å, 10 Mg at 2.99–3.45 Å, 1 Rb at 3.45 Å
Mg ×2 at 0.3333 0.6667 0.2362; neighbours 12 Mg at 3.13–3.30 Å, 3 Rb at 4.47 Å
W ×1 at 0.6667 0.3333 0.5000; neighbours 12 Mg at 2.95–3.22 Å
Volume 376.1 Å³ per formula unit, formation energy 470 kJ/mol

### CsPt2HS4O16
Space group P2_1/c (No. 14), 96 atoms in the conventional cell
Cell: a = 17.177 Å, b = 8.753 Å, c = 9.330 Å, β = 100.78 °
Cs ×4 at 0.7339 0.8843 0.9937; neighbours 11 O at 2.95–3.85 Å
H ×4 at 0.7551 0.0617 0.4620; neighbours 1 O at 1.03 Å
Pt ×4 at 0.5056 0.8741 0.5598; neighbours 5 O at 1.98–2.13 Å, 1 Pt at 2.46 Å
Pt ×4 at 0.9907 0.9345 0.6128; neighbours 5 O at 1.99–2.15 Å, 1 Pt at 2.47 Å
S ×4 at 0.5760 0.6084 0.7785; neighbours 4 O at 1.43–1.52 Å
S ×4 at 0.6499 0.0817 0.6488; neighbours 4 O at 1.42–1.53 Å
S ×4 at 0.9124 0.7264 0.8301; neighbours 4 O at 1.42–1.52 Å
S ×4 at 0.8648 0.1781 0.5043; neighbours 4 O at 1.41–1.52 Å
O ×4 at 0.5714 0.6971 0.9169; neighbours 1 S at 1.52 Å, 1 Pt at 2.00 Å, 1 Cs at 3.20 Å
O ×4 at 0.5629 0.4413 0.8029; neighbours 1 S at 1.50 Å, 1 Pt at 1.98 Å
O ×4 at 0.6530 0.6318 0.7458; neighbours 1 S at 1.43 Å, 2 Cs at 2.95–3.31 Å
O ×4 at 0.5105 0.6558 0.6611; neighbours 1 S at 1.48 Å, 1 Pt at 2.13 Å
O ×4 at 0.6936 0.0149 0.5452; neighbours 1 S at 1.45 Å, 1 Cs at 3.61 Å
O ×4 at 0.6005 0.9531 0.6985; neighbours 1 S at 1.53 Å, 1 Pt at 2.01 Å, 1 Cs at 3.29 Å
O ×4 at 0.5914 0.2007 0.5744; neighbours 1 S at 1.52 Å, 1 Pt at 2.00 Å
O ×4 at 0.6971 0.1482 0.7750; neighbours 1 S at 1.42 Å, 1 Cs at 3.07 Å
O ×4 at 0.9775 0.8324 0.8165; neighbours 1 S at 1.48 Å, 1 Pt at 2.15 Å
O ×4 at 0.8360 0.7767 0.7602; neighbours 1 S at 1.42 Å, 2 Cs at 3.10–3.18 Å
O ×4 at 0.9130 0.7068 0.9920; neighbours 1 S at 1.52 Å, 1 Pt at 2.00 Å, 1 Cs at 3.45 Å
O ×4 at 0.9294 0.5719 0.7689; neighbours 1 S at 1.52 Å, 1 Pt at 2.00 Å, 1 Cs at 3.85 Å
O ×4 at 0.8332 0.3118 0.5554; neighbours 1 S at 1.41 Å, 1 Cs at 3.15 Å
O ×4 at 0.8027 0.0789 0.4114; neighbours 1 H at 1.03 Å, 1 S at 1.52 Å
O ×4 at 0.9225 0.2120 0.4062; neighbours 1 S at 1.50 Å, 1 Pt at 2.00 Å
O ×4 at 0.9048 0.0820 0.6318; neighbours 1 S at 1.51 Å, 1 Pt at 1.99 Å
Volume 344.5 Å³ per formula unit, formation energy -3074 kJ/mol

### BaP3
Space group P2_1/c (No. 14), 16 atoms in the conventional cell
Cell: a = 6.458 Å, b = 7.684 Å, c = 8.143 Å, β = 104.58 °
Ba ×4 at 0.8129 0.8871 0.6974; neighbours 10 P at 3.24–3.54 Å, 7 Ba at 4.50–5.21 Å
P ×4 at 0.5362 0.3681 0.5560; neighbours 3 P at 2.21–2.22 Å, 2 Ba at 3.29–3.38 Å
P ×4 at 0.6878 0.4630 0.8138; neighbours 2 P at 2.19–2.21 Å, 4 Ba at 3.24–3.54 Å
P ×4 at 0.8044 0.2277 0.9586; neighbours 2 P at 2.19–2.21 Å, 4 Ba at 3.29–3.53 Å
Volume 97.8 Å³ per formula unit, formation energy -307 kJ/mol

### KCu2AsS3
Space group P-1 (No. 2), 28 atoms in the conventional cell
Cell: a = 6.259 Å, b = 8.831 Å, c = 10.275 Å, α = 90.74 °, β = 91.55 °, γ = 90.88 °
K ×2 at 0.2055 0.9336 0.8687; neighbours 8 S at 3.10–4.01 Å
K ×2 at 0.7038 0.9320 0.6276; neighbours 8 S at 3.09–3.88 Å
Cu ×2 at 0.5713 0.3466 0.5443; neighbours 4 S at 2.32–2.44 Å
Cu ×2 at 0.9852 0.7440 0.3561; neighbours 3 S at 2.31–2.33 Å, 1 As at 2.60 Å
Cu ×2 at 0.0687 0.3572 0.9608; neighbours 4 S at 2.33–2.37 Å
Cu ×2 at 0.5055 0.5927 0.8363; neighbours 3 S at 2.27–2.33 Å, 1 As at 2.49 Å
As ×2 at 0.4661 0.6874 0.1516; neighbours 3 S at 2.26–2.27 Å, 1 Cu at 2.49 Å
As ×2 at 0.9802 0.4492 0.3539; neighbours 3 S at 2.25–2.30 Å, 1 Cu at 2.60 Å
S ×2 at 0.8490 0.1915 0.8357; neighbours 1 As at 2.26 Å, 2 Cu at 2.33–2.34 Å, 3 K at 3.22–3.27 Å
S ×2 at 0.3682 0.1924 0.6757; neighbours 1 As at 2.27 Å, 2 Cu at 2.31 Å, 3 K at 3.18–3.31 Å
S ×2 at 0.1355 0.5852 0.8542; neighbours 1 As at 2.25 Å, 3 Cu at 2.33–2.37 Å, 1 K at 3.10 Å
S ×2 at 0.8516 0.2279 0.4392; neighbours 1 As at 2.30 Å, 2 Cu at 2.32–2.34 Å, 4 K at 3.23–3.77 Å
S ×2 at 0.3686 0.2205 0.0236; neighbours 1 As at 2.26 Å, 2 Cu at 2.29–2.33 Å, 4 K at 3.12–4.01 Å
S ×2 at 0.3391 0.4165 0.3609; neighbours 1 As at 2.27 Å, 3 Cu at 2.27–2.44 Å, 1 K at 3.09 Å
Volume 141.9 Å³ per formula unit, formation energy -408 kJ/mol

### ThC
Space group Fm-3m (No. 225), 8 atoms in the conventional cell
Cell: a = 5.331 Å
Th ×4 at 0.5000 0.5000 0.5000; neighbours 6 C at 2.67 Å, 12 Th at 3.77 Å
C ×4 at 0.0000 0.5000 0.5000; neighbours 6 Th at 2.67 Å
Volume 37.9 Å³ per formula unit

### Pr10GaTi9O34
Space group P2_1/c (No. 14), 108 atoms in the conventional cell
Cell: a = 7.698 Å, b = 5.454 Å, c = 31.344 Å, β = 97.01 °
Pr ×4 at 0.2097 0.4911 0.4180; neighbours 10 O at 2.33–3.04 Å
Pr ×4 at 0.3001 0.4979 0.5945; neighbours 12 O at 2.39–3.30 Å
Pr ×4 at 0.3554 0.4667 0.2029; neighbours 10 O at 2.39–3.24 Å
Pr ×4 at 0.2563 0.4944 0.0056; neighbours 12 O at 2.34–3.25 Å
Pr ×4 at 0.1423 0.9071 0.2814; neighbours 7 O at 2.31–2.46 Å
Ti ×4 at 0.4531 0.9928 0.4064; neighbours 6 O at 1.82–2.17 Å
Ti ×4 at 0.0820 0.9691 0.1763; neighbours 6 O at 1.84–2.18 Å
Ti ×4 at 0.5926 0.9621 0.1786; neighbours 6 O at 1.77–2.25 Å
Ti ×4 at 0.0479 0.4893 0.0927; neighbours 6 O at 1.83–2.14 Å
Ti ×2 at 0.0000 0.0000 0.0000; neighbours 6 O at 1.98–2.03 Å
Ga ×2 at 0.5000 0.0000 0.0000; neighbours 6 O at 1.94–2.02 Å
O ×4 at 0.3365 0.9056 0.1708; neighbours 2 Ti at 1.98–2.02 Å, 3 Pr at 2.43–3.22 Å
O ×4 at 0.0852 0.7008 0.2118; neighbours 1 Ti at 1.84 Å, 3 Pr at 2.40–2.48 Å
O ×4 at 0.1297 0.1879 0.2213; neighbours 1 Ti at 1.85 Å, 3 Pr at 2.40–2.43 Å
O ×4 at 0.1282 0.2917 0.1380; neighbours 2 Ti at 1.83–2.18 Å, 2 Pr at 2.56–2.69 Å
O ×4 at 0.5070 0.7188 0.4481; neighbours 1 Ti at 2.00 Å, 1 Ga at 2.02 Å, 4 Pr at 2.42–3.20 Å
O ×4 at 0.4035 0.6748 0.2742; neighbours 1 Ti at 1.88 Å, 3 Pr at 2.41–2.49 Å
O ×4 at 0.5601 0.7133 0.0365; neighbours 1 Ga at 1.96 Å, 1 Ti at 2.17 Å, 4 Pr at 2.34–3.27 Å
O ×4 at 0.5807 0.8089 0.1193; neighbours 2 Ti at 1.91–2.03 Å, 2 Pr at 2.33–2.44 Å
O ×4 at 0.2524 0.9268 0.9984; neighbours 1 Ga at 1.94 Å, 1 Ti at 1.99 Å, 4 Pr at 2.37–3.10 Å
O ×4 at 0.2053 0.9354 0.4101; neighbours 2 Ti at 1.95 Å, 3 Pr at 2.44–3.04 Å
O ×4 at 0.1650 0.5545 0.3307; neighbours 2 Ti at 1.94–1.99 Å, 2 Pr at 2.46–2.74 Å
O ×4 at 0.0191 0.2055 0.4638; neighbours 2 Ti at 1.98–2.14 Å, 4 Pr at 2.38–3.30 Å
O ×4 at 0.4870 0.7956 0.3612; neighbours 2 Ti at 1.82–2.25 Å, 2 Pr at 2.57–2.64 Å
O ×4 at 0.0586 0.2162 0.0523; neighbours 2 Ti at 1.96–2.03 Å, 4 Pr at 2.44–3.25 Å
O ×4 at 0.6273 0.6806 0.2062; neighbours 1 Ti at 1.77 Å, 3 Pr at 2.31–3.24 Å
O ×4 at 0.0393 0.8063 0.1194; neighbours 2 Ti at 1.93–1.98 Å, 2 Pr at 2.35–2.48 Å
O ×4 at 0.2922 0.5708 0.0814; neighbours 2 Ti at 2.00 Å, 3 Pr at 2.39–3.13 Å
Volume 653.1 Å³ per formula unit, formation energy -18557 kJ/mol

### Gd3Cd
Space group P6_3/mmc (No. 194), 8 atoms in the conventional cell
Cell: a = 6.894 Å, c = 5.538 Å
Gd ×6 at 0.3426 0.1713 0.7500; neighbours 12 Gd at 3.35–4.80 Å, 4 Cd at 3.38–3.45 Å
Cd ×2 at 0.6667 0.3333 0.2500; neighbours 12 Gd at 3.38–3.45 Å
Volume 114.0 Å³ per formula unit, formation energy -50 kJ/mol

Relaxed crystal structures (±0.07 eV/atom)

### ZnFeF5
Space group C2/c (No. 15), 28 atoms in the conventional cell
Cell: a = 8.421 Å, b = 6.128 Å, c = 7.436 Å, β = 116.51 °
Zn ×4 at 0.5000 0.0237 0.2500
Fe ×4 at 0.0000 0.0000 0.5000
F ×4 at 0.0000 0.1054 0.7500
F ×8 at 0.2526 0.4494 0.8622
F ×8 at 0.9692 0.6998 0.5404
Volume 85.8 Å³ per formula unit, formation energy -2.568 eV/atom

---

### UH6P2O7
Space group P2_1/c (No. 14), 64 atoms in the conventional cell
Cell: a = 7.627 Å, b = 9.252 Å, c = 12.965 Å, β = 123.26 °
U ×4 at 0.7239 0.7293 0.4373
P ×4 at 0.3930 0.6459 0.5424
P ×4 at 0.0353 0.0084 0.6568
H ×4 at 0.2371 0.6395 0.4166
H ×4 at 0.3063 0.7269 0.5940
H ×4 at 0.0202 0.0200 0.7590
H ×4 at 0.2018 0.9135 0.6918
H ×4 at 0.6382 0.5032 0.2368
H ×4 at 0.6789 0.6496 0.1918
O ×4 at 0.4865 0.8171 0.3211
O ×4 at 0.9587 0.6440 0.5550
O ×4 at 0.4420 0.4949 0.5965
O ×4 at 0.5813 0.7279 0.5616
O ×4 at 0.8347 0.9422 0.5511
O ×4 at 0.0870 0.1562 0.6309
O ×4 at 0.7074 0.5962 0.2644
Volume 191.2 Å³ per formula unit, formation energy -1.689 eV/atom

---

### LiVSO4F3
Space group P1 (No. 1), 40 atoms in the conventional cell
Cell: a = 7.053 Å, b = 7.077 Å, c = 10.109 Å, α = 84.19 °, β = 89.60 °, γ = 88.37 °
Li ×1 at 0.0027 0.2282 0.2361
Li ×1 at 0.6669 0.9687 0.3127
Li ×1 at 0.9095 0.4492 0.7771
Li ×1 at 0.9974 0.9151 0.6913
V ×1 at 0.0076 0.5724 0.4814
V ×1 at 0.9954 0.9023 0.0366
V ×1 at 0.5023 0.5701 0.4890
V ×1 at 0.4904 0.9013 0.0077
S ×1 at 0.2326 0.2761 0.9590
S ×1 at 0.2422 0.9459 0.4444
S ×1 at 0.7598 0.2031 0.5425
S ×1 at 0.7578 0.5347 0.0557
O ×1 at 0.0835 0.1616 0.0406
O ×1 at 0.0922 0.8046 0.4096
O ×1 at 0.1478 0.3465 0.8334
O ×1 at 0.2071 0.9851 0.5790
O ×1 at 0.3036 0.4123 0.0383
O ×1 at 0.2304 0.1035 0.3447
O ×1 at 0.3887 0.1339 0.9284
O ×1 at 0.4310 0.8430 0.4335
O ×1 at 0.5718 0.3062 0.5406
O ×1 at 0.6037 0.6644 0.0956
O ×1 at 0.7619 0.0482 0.6457
O ×1 at 0.7420 0.4943 0.9196
O ×1 at 0.8020 0.1463 0.4112
O ×1 at 0.7775 0.3740 0.1529
O ×1 at 0.9044 0.3432 0.5790
O ×1 at 0.9420 0.6486 0.0626
F ×1 at 0.0568 0.9046 0.8659
F ×1 at 0.9603 0.6666 0.6426
F ×1 at 0.2528 0.5063 0.5494
F ×1 at 0.2450 0.8246 0.0830
F ×1 at 0.5219 0.9974 0.1642
F ×1 at 0.4472 0.5202 0.3312
F ×1 at 0.5686 0.6310 0.6431
F ×1 at 0.4519 0.7883 0.8697
F ×1 at 0.7447 0.9748 0.9628
F ×1 at 0.7553 0.6487 0.4230
F ×1 at 0.0480 0.4530 0.3430
F ×1 at 0.8992 0.9521 0.1953
Volume 125.4 Å³ per formula unit, formation energy -2.282 eV/atom

---

### LuUTe6
Space group Amm2 (No. 38), 16 atoms in the conventional cell
Cell: a = 4.311 Å, b = 4.307 Å, c = 24.924 Å
Lu ×2 at 0.0000 0.5000 0.6677
U ×2 at 0.5000 0.0000 0.8329
Te ×2 at 0.0000 0.0000 0.5722
Te ×2 at 0.5000 0.5000 0.9288
Te ×2 at 0.0000 0.5000 0.7935
Te ×2 at 0.5000 0.0000 0.7045
Te ×2 at 0.0000 0.0000 0.9289
Te ×2 at 0.5000 0.5000 0.5718
Volume 231.4 Å³ per formula unit, formation energy -0.911 eV/atom